Mixtures of solids and their lowest-energy products at 0 K (computed, machine-learned potential)

Li2Te + ZnTe: no products of lower energy found
2 VF5 + 2 Nb = Nb2F5 + VF2 + VF3   -10.17 ± 0.3 eV
IrBr3 + ScBr3: no products of lower energy found
Sb2Se3 + 3 GeSe = 2 Sb + 3 GeSe2   -0.07 ± 0.4 eV
MnSe + PtSe2: no products of lower energy found
VCl5 + ErCl3: no products of lower energy found
Pr2Te3 + MoTe2: no products of lower energy found
CrCl3 + HgCl2: no products of lower energy found

* * *

6 PtTe + 4 Bi -> PtBi2 + Pt3Te4 + 2 PtBiTe   -1.33 ± 0.6 eV
PaBr5 + RbBr: no products of lower energy found
3 Na2O + Tl2O3 -> Na5TlO4 + NaTlO2   -2.06 ± 0.2 eV

* * *

9 SiCl4 + 28 In → 9 Si + 4 In7Cl9
Formation energies (kcal/mol): SiCl4 -170.7; In 0.0; Si 0.0; In7Cl9 -396.1.
ΔE = 9×(0.0) + 4×(-396.1) − 9×(-170.7) − 28×(0.0) ≈ -48 ± 18 kcal/mol

3 SbF5 + InF3 → InSb3F18
Formation energies (kcal/mol): SbF5 -322.0; InF3 -253.5; InSb3F18 -1232.2.
ΔE = 1×(-1232.2) − 3×(-322.0) − 1×(-253.5) ≈ -13 ± 4 kcal/mol

* * *

Cs2O + HgO = Cs2HgO2   -1.66 ± 0.08 eV
HfBr4 + Nb: no products of lower energy found
TcBr4 + 2 KBr = K2TcBr6   -0.55 ± 0.07 eV
12 CoO + 6 CrO3 = 4 Co3O4 + Cr5O12 + CrO2   -9.89 ± 0.7 eV
KBr + AgBr: no products of lower energy found
SnCl2 + AlCl3: no products of lower energy found
LuF3 + HgF2: no products of lower energy found
OsCl4 + TiCl4: no products of lower energy found

* * *

Ac2S3 + Bi: no products of lower energy found
MgS + Hg: no products of lower energy found

* * *

15 CuS + 6 Np = 5 Cu + 5 Cu2S + 2 Np3S5   -638 ± 70 kcal/mol
NaI + Zr: no products of lower energy found